# P polymorphs (computed, from a machine-learned potential, ±0.6 kJ/mol)

1) Pm-3m, 14.3 Å³ per formula unit, energy above the lowest 13.1 kJ/mol; a = 2.427 Å
   P (0.500, 0.500, 0.500): 6 P at 2.43 Å

2) Cmce, 18.8 Å³ per formula unit, energy above the lowest 0.0 kJ/mol; a = 3.306 Å, b = 10.410 Å, c = 4.360 Å
   P (0.500, 0.398, 0.580): 3 P at 2.22–2.24 Å

3) Pm, 49.2 Å³ per formula unit, energy above the lowest 12.8 kJ/mol; a = 5.524 Å, b = 14.710 Å, c = 6.240 Å, β = 104.1 °
   P (0.148, 0.383, 0.692): 3 P at 2.19–2.23 Å
   P (0.167, 0.424, 0.357): 3 P at 2.20–2.24 Å
   P (0.229, 0.500, 0.916): 3 P at 2.19–2.23 Å
   P (0.546, 0.616, 0.328): 3 P at 2.19–2.23 Å
   P (0.751, 0.577, 0.663): 3 P at 2.19–2.27 Å
   P (0.619, 0.500, 0.122): 3 P at 2.23 Å


# P2N3SCl5O polymorphs (±7 meV/atom)

1) P-1, 243.1 Å³ per formula unit, energy above the lowest 0 meV/atom; a = 10.221 Å, b = 10.380 Å, c = 16.489 Å, α = 89.7 °, β = 74.2 °, γ = 61.2 °
   P: 2 N at 1.54–1.60 Å, 2 Cl at 1.98–2.00 Å
   S: 1 O at 1.42 Å, 2 N at 1.54 Å, 1 Cl at 2.04 Å
   N: 0 to 1 S at 1.54 Å, 1 to 2 P at 1.54–1.60 Å
   Cl: 0 to 1 P at 1.98–2.00 Å, 0 to 1 S at 2.04 Å
   O: 1 S at 1.42 Å
2) P2_12_12_1, 246.9 Å³ per formula unit, energy above the lowest 3 meV/atom; a = 7.376 Å, b = 8.306 Å, c = 16.121 Å
   P: 2 N at 1.57–1.60 Å, 2 Cl at 1.97 Å
   S: 1 O at 1.42 Å, 2 N at 1.55 Å, 1 Cl at 2.05 Å
   N: 0 to 1 S at 1.55 Å, 1 to 2 P at 1.57–1.60 Å
   Cl: 0 to 1 P at 1.97 Å, 0 to 1 S at 2.05 Å
   O: 1 S at 1.42 Å


# P2O5 polymorphs (±5 kJ/mol)

1) Pnma, 79.5 Å³ per formula unit, relative energy 0.0 kJ/mol; a = 9.140 Å, b = 4.882 Å, c = 7.124 Å
   P: 4 O at 1.44–1.57 Å
   O: 1 to 2 P at 1.44–1.57 Å
2) Fdd2, 86.0 Å³ per formula unit, relative energy 5.7 kJ/mol; a = 8.096 Å, b = 16.275 Å, c = 5.222 Å
   P: 4 O at 1.44–1.58 Å
   O: 1 to 2 P at 1.44–1.58 Å
3) Cc, 106.7 Å³ per formula unit, relative energy 511.7 kJ/mol; a = 10.918 Å, b = 11.527 Å, c = 8.606 Å, β = 128.0 °
   P: 3 to 4 O at 1.44–2.01 Å
   O: 1 to 2 P at 1.44–2.01 Å, 0 to 1 O at 1.46–1.48 Å
4) Cc, 103.2 Å³ per formula unit, relative energy 925.4 kJ/mol; a = 16.607 Å, b = 8.651 Å, c = 6.022 Å, β = 107.3 °
   P: 3 to 4 O at 1.59–1.68 Å, 0 to 1 P at 2.41 Å
   O: 0 to 1 O at 1.34–1.46 Å, 0 to 2 P at 1.59–1.68 Å
5) R3c, 98.6 Å³ per formula unit, relative energy 33.3 kJ/mol; a = 10.110 Å, c = 13.373 Å
   P: 4 O at 1.43–1.59 Å
   O: 1 to 2 P at 1.43–1.59 Å
6) P1, 105.6 Å³ per formula unit, relative energy 300.0 kJ/mol; a = 7.140 Å, b = 7.602 Å, c = 7.809 Å, α = 86.6 °, β = 87.2 °, γ = 88.3 °
   P: 3 to 4 O at 1.43–1.94 Å
   O: 1 to 2 P at 1.43–1.94 Å, 0 to 1 O at 1.48–1.51 Å


# P2O9 polymorphs (±7 kJ/mol)

A) P2_12_12_1, 131.1 Å³ per formula unit, energy above the lowest 0.0 kJ/mol; a = 8.231 Å, b = 9.048 Å, c = 14.087 Å
   P: 5 O at 1.58–1.66 Å
   O: 0 to 2 P at 1.58–1.66 Å, 0 to 2 O at 1.45 Å

B) P1, 167.8 Å³ per formula unit, energy above the lowest 4.2 kJ/mol; a = 7.720 Å, b = 8.059 Å, c = 11.514 Å, α = 95.4 °, β = 91.5 °, γ = 109.5 °
   P: 4 O at 1.44–2.02 Å
   O: 0 to 2 P at 1.44–2.02 Å, 0 to 1 O at 1.14–1.47 Å